Crystal structures (calculated, machine-learned potential, ±3 kJ/mol per atom)

### Ag3Sb4F24
Space group Cc (No. 9), 124 atoms in the conventional cell
Cell: a = 12.158 Å, b = 18.197 Å, c = 10.097 Å, β = 125.39 °
Ag ×4 at 0.4514 0.3167 0.8760; neighbours 6 F at 2.40–2.57 Å
Ag ×4 at 0.7923 0.4522 0.6257; neighbours 7 F at 2.08–2.61 Å
Ag ×4 at 0.2482 0.6413 0.7050; neighbours 6 F at 2.42–2.52 Å
Sb ×4 at 0.4742 0.4905 0.6065; neighbours 6 F at 1.86–1.94 Å
Sb ×4 at 0.0490 0.4390 0.5214; neighbours 6 F at 1.85–1.94 Å
Sb ×4 at 0.8384 0.3199 0.0025; neighbours 6 F at 1.87–1.89 Å
Sb ×4 at 0.6383 0.7252 0.8717; neighbours 6 F at 1.86–1.93 Å
F ×4 at 0.5384 0.5714 0.5550; neighbours 1 Sb at 1.88 Å, 1 Ag at 2.51 Å
F ×4 at 0.8773 0.4762 0.3401; neighbours 1 Sb at 1.93 Å, 1 Ag at 2.21 Å
F ×4 at 0.8307 0.2723 0.1619; neighbours 1 Sb at 1.88 Å, 1 Ag at 2.40 Å
F ×4 at 0.7419 0.6355 0.9545; neighbours 1 Sb at 1.93 Å, 1 Ag at 2.16 Å
F ×4 at 0.3562 0.2716 0.4326; neighbours 1 Sb at 1.87 Å, 1 Ag at 2.45 Å
F ×4 at 0.3654 0.5357 0.8876; neighbours 1 Sb at 1.87 Å, 1 Ag at 2.46 Å
F ×4 at 0.0982 0.4623 0.0721; neighbours 1 Sb at 1.87 Å, 1 Ag at 2.42 Å
F ×4 at 0.6709 0.2646 0.5766; neighbours 1 Sb at 1.88 Å, 1 Ag at 2.49 Å
F ×4 at 0.3003 0.2759 0.9527; neighbours 1 Sb at 1.88 Å, 1 Ag at 2.48 Å
F ×4 at 0.6182 0.4366 0.6195; neighbours 1 Sb at 1.94 Å, 1 Ag at 2.10 Å
F ×4 at 0.6499 0.3132 0.8594; neighbours 1 Sb at 1.88 Å, 1 Ag at 2.52 Å
F ×4 at 0.9718 0.4508 0.6433; neighbours 1 Sb at 1.94 Å, 1 Ag at 2.08 Å
F ×4 at 0.4232 0.4050 0.6591; neighbours 1 Sb at 1.86 Å, 1 Ag at 2.57 Å
F ×4 at 0.2069 0.4055 0.7103; neighbours 1 Sb at 1.86 Å
F ×4 at 0.8493 0.3662 0.8439; neighbours 1 Sb at 1.88 Å, 1 Ag at 2.45 Å
F ×4 at 0.0403 0.3122 0.8027; neighbours 1 Sb at 1.86 Å
F ×4 at 0.8165 0.5866 0.5668; neighbours 1 Sb at 1.89 Å, 1 Ag at 2.58 Å
F ×4 at 0.5979 0.4897 0.3288; neighbours 1 Sb at 1.88 Å, 1 Ag at 2.61 Å
F ×4 at 0.9780 0.6547 0.9637; neighbours 1 Sb at 1.85 Å
F ×4 at 0.6161 0.2887 0.1748; neighbours 1 Sb at 1.86 Å, 1 Ag at 2.52 Å
F ×4 at 0.4864 0.6670 0.7990; neighbours 1 Sb at 1.87 Å, 1 Ag at 2.52 Å
F ×4 at 0.3387 0.5469 0.5885; neighbours 1 Sb at 1.86 Å
F ×4 at 0.0255 0.3270 0.1514; neighbours 1 Sb at 1.87 Å, 1 Ag at 2.50 Å
F ×4 at 0.1154 0.4349 0.3965; neighbours 1 Sb at 1.85 Å
Volume 455.3 Å³ per formula unit, formation energy -6477 kJ/mol

---

### AgSbSe2F6
Space group C2/c (No. 15), 120 atoms in the conventional cell
Cell: a = 21.583 Å, b = 10.665 Å, c = 10.633 Å, β = 118.89 °
Ag ×4 at 0.0000 0.5186 0.7500; neighbours 6 Se at 2.77–3.11 Å
Ag ×8 at 0.8299 0.9758 0.3449; neighbours 6 F at 2.42–2.61 Å
Sb ×4 at 0.7500 0.2500 0.0000; neighbours 6 F at 1.88 Å
Sb ×4 at 0.5000 0.5266 0.2500; neighbours 6 F at 1.87 Å
Sb ×4 at 0.7500 0.2500 0.5000; neighbours 6 F at 1.87 Å
Se ×8 at 0.5457 0.1722 0.1062; neighbours 2 Se at 2.34 Å, 1 Ag at 2.98 Å
Se ×8 at 0.6052 0.0286 0.0344; neighbours 2 Se at 2.35 Å, 1 Ag at 2.77 Å
Se ×8 at 0.5682 0.8403 0.0913; neighbours 2 Se at 2.34 Å, 1 Ag at 3.11 Å
F ×8 at 0.7739 0.1369 0.1524; neighbours 1 Sb at 1.88 Å, 1 Ag at 2.49 Å
F ×8 at 0.8363 0.2157 0.0031; neighbours 1 Sb at 1.88 Å, 1 Ag at 2.61 Å
F ×8 at 0.7079 0.1182 0.8691; neighbours 1 Sb at 1.88 Å
F ×8 at 0.9147 0.0276 0.2571; neighbours 1 Sb at 1.88 Å, 1 Ag at 2.48 Å
F ×4 at 0.0000 0.8508 0.2500; neighbours 1 Sb at 1.88 Å
F ×4 at 0.5000 0.7024 0.2500; neighbours 1 Sb at 1.87 Å
F ×8 at 0.9489 0.0254 0.0484; neighbours 1 Sb at 1.88 Å, 1 Ag at 2.43 Å
F ×8 at 0.8093 0.1227 0.4959; neighbours 1 Sb at 1.88 Å, 1 Ag at 2.43 Å
F ×8 at 0.6707 0.1482 0.3966; neighbours 1 Sb at 1.87 Å
F ×8 at 0.7603 0.1838 0.6731; neighbours 1 Sb at 1.88 Å, 1 Ag at 2.42 Å
Volume 178.6 Å³ per formula unit, formation energy -1694 kJ/mol

---

### AgSnF6
Space group P-1 (No. 2), 8 atoms in the conventional cell
Cell: a = 5.117 Å, b = 5.156 Å, c = 5.596 Å, α = 65.35 °, β = 89.04 °, γ = 60.90 °
Ag ×1 at 0.0000 0.0000 0.0000; neighbours 6 F at 2.09–2.42 Å
Sn ×1 at 0.5000 0.0000 0.5000; neighbours 6 F at 1.92–1.98 Å
F ×2 at 0.5654 0.5625 0.7208; neighbours 1 Sn at 1.92 Å, 1 Ag at 2.42 Å
F ×2 at 0.7513 0.8404 0.2626; neighbours 1 Sn at 1.98 Å, 1 Ag at 2.10 Å
F ×2 at 0.1270 0.1328 0.2637; neighbours 1 Sn at 1.98 Å, 1 Ag at 2.09 Å
Volume 114.0 Å³ per formula unit, formation energy -1614 kJ/mol

---

### AgSnF6
Space group P-1 (No. 2), 8 atoms in the conventional cell
Cell: a = 5.114 Å, b = 5.148 Å, c = 5.594 Å, α = 65.21 °, β = 89.03 °, γ = 61.01 °
Ag ×1 at 0.0000 0.0000 0.0000; neighbours 6 F at 2.09–2.42 Å
Sn ×1 at 0.5000 0.0000 0.5000; neighbours 6 F at 1.92–1.98 Å
F ×2 at 0.1264 0.1336 0.2637; neighbours 1 Sn at 1.98 Å, 1 Ag at 2.09 Å
F ×2 at 0.5643 0.5619 0.7216; neighbours 1 Sn at 1.92 Å, 1 Ag at 2.42 Å
F ×2 at 0.2494 0.1599 0.7375; neighbours 1 Sn at 1.98 Å, 1 Ag at 2.10 Å
Volume 113.7 Å³ per formula unit, formation energy -1614 kJ/mol